Relaxed crystal structures (computed, from a machine-learned potential, ±3 kJ/mol per atom)

Cr3O8
Space group C2/m (No. 12), 22 atoms in the conventional cell
Cell: a = 9.180 Å, b = 5.590 Å, c = 6.525 Å, β = 132.48 °
Cr ×4 at 0.2376 0.0000 0.3299
Cr ×2 at 0.0000 0.5000 0.0000
O ×8 at 0.1974 0.2536 0.1579
O ×4 at 0.0747 0.0000 0.3455
O ×4 at 0.0408 0.5000 0.3242
Volume 123.5 Å³ per formula unit, formation energy -1674 kJ/mol

---

Li2SnO3
Space group C2/c (No. 15), 48 atoms in the conventional cell
Cell: a = 5.256 Å, b = 9.130 Å, c = 9.927 Å, β = 100.35 °
Li ×8 at 0.7648 0.9223 0.5009
Li ×4 at 0.7500 0.7500 0.0000
Li ×4 at 0.0000 0.9149 0.2500
Sn ×4 at 0.5000 0.9171 0.7500
Sn ×4 at 0.0000 0.7496 0.7500
O ×8 at 0.8652 0.9074 0.8692
O ×8 at 0.8636 0.7402 0.3667
O ×8 at 0.3897 0.9168 0.3668
Volume 58.6 Å³ per formula unit, formation energy -1255 kJ/mol